Relaxed crystal structures (calculated, ±0.03 eV per atom)

Rb2SiP4O13
Space group P-1 (No. 2), 40 atoms in the conventional cell
Cell: a = 4.836 Å, b = 7.673 Å, c = 14.989 Å, α = 83.95 °, β = 83.91 °, γ = 81.96 °
Rb ×2 at 0.7280 0.6893 0.9699; neighbours 10 O at 2.77–3.59 Å
Rb ×2 at 0.3300 0.2534 0.5122; neighbours 11 O at 2.87–3.48 Å
Si ×2 at 0.4512 0.0621 0.7597; neighbours 6 O at 1.75–1.79 Å
P ×2 at 0.6836 0.3182 0.2112; neighbours 4 O at 1.46–1.59 Å
P ×2 at 0.1064 0.7857 0.1485; neighbours 4 O at 1.47–1.62 Å
P ×2 at 0.3262 0.5918 0.3081; neighbours 4 O at 1.46–1.59 Å
P ×2 at 0.9875 0.0863 0.3371; neighbours 4 O at 1.47–1.63 Å
O ×2 at 0.8004 0.2891 0.9378; neighbours 1 P at 1.47 Å, 3 Rb at 2.77–3.12 Å
O ×2 at 0.2996 0.0155 0.3288; neighbours 1 P at 1.53 Å, 1 Si at 1.79 Å, 2 Rb at 3.46–3.48 Å
O ×2 at 0.5137 0.5996 0.7077; neighbours 2 P at 1.59 Å, 1 Rb at 3.41 Å
O ×2 at 0.4569 0.2810 0.7105; neighbours 1 P at 1.52 Å, 1 Si at 1.76 Å, 1 Rb at 3.13 Å
O ×2 at 0.7967 0.8629 0.1537; neighbours 1 P at 1.53 Å, 1 Si at 1.76 Å, 1 Rb at 3.25 Å
O ×2 at 0.5552 0.1578 0.1921; neighbours 1 P at 1.52 Å, 1 Si at 1.77 Å, 1 Rb at 2.97 Å
O ×2 at 0.2804 0.9241 0.1723; neighbours 1 P at 1.54 Å, 1 Si at 1.75 Å, 1 Rb at 3.46 Å
O ×2 at 0.7304 0.4448 0.1331; neighbours 1 P at 1.46 Å, 3 Rb at 2.92–3.17 Å
O ×2 at 0.1803 0.5801 0.3988; neighbours 1 P at 1.46 Å, 3 Rb at 2.88–3.30 Å
O ×2 at 0.1147 0.8489 0.5750; neighbours 1 P at 1.47 Å, 3 Rb at 2.87–3.42 Å
O ×2 at 0.8725 0.3698 0.7700; neighbours 2 P at 1.57–1.62 Å
O ×2 at 0.0393 0.7530 0.7427; neighbours 2 P at 1.58–1.63 Å, 1 Rb at 3.59 Å
O ×2 at 0.8171 0.9500 0.3092; neighbours 1 P at 1.53 Å, 1 Si at 1.76 Å, 1 Rb at 3.02 Å
Volume 272.6 Å³ per formula unit, formation energy -52.33 eV per formula unit

RbTi3Si2P6O25
Space group Cc (No. 9), 148 atoms in the conventional cell
Cell: a = 8.205 Å, b = 14.246 Å, c = 17.119 Å, β = 90.22 °
Rb ×4 at 0.4986 0.8368 0.2500; neighbours 12 O at 3.02–3.74 Å
Ti ×4 at 0.9994 0.6665 0.2510; neighbours 6 O at 1.91–1.93 Å
Ti ×4 at 0.4996 0.8346 0.4781; neighbours 6 O at 1.91–1.95 Å
Ti ×4 at 0.0002 0.6682 0.5257; neighbours 6 O at 1.99–2.06 Å
Si ×4 at 0.0002 0.9999 0.4028; neighbours 4 O at 1.58–1.61 Å
Si ×4 at 0.9996 0.0000 0.5875; neighbours 4 O at 1.58–1.61 Å
P ×4 at 0.1400 0.8094 0.3905; neighbours 4 O at 1.50–1.58 Å
P ×4 at 0.3605 0.6917 0.6101; neighbours 4 O at 1.51–1.58 Å
P ×4 at 0.1435 0.5260 0.3907; neighbours 4 O at 1.49–1.58 Å
P ×4 at 0.8575 0.5257 0.1110; neighbours 4 O at 1.50–1.58 Å
P ×4 at 0.7166 0.6674 0.3911; neighbours 4 O at 1.51–1.58 Å
P ×4 at 0.2827 0.6658 0.1116; neighbours 4 O at 1.50–1.57 Å
O ×4 at 0.8180 0.9878 0.3683; neighbours 1 P at 1.58 Å, 1 Si at 1.61 Å
O ×4 at 0.6812 0.5165 0.6205; neighbours 1 P at 1.58 Å, 1 Si at 1.61 Å
O ×4 at 0.5735 0.5977 0.3706; neighbours 1 P at 1.58 Å, 1 Si at 1.61 Å
O ×4 at 0.4328 0.5981 0.1220; neighbours 1 P at 1.57 Å, 1 Si at 1.61 Å
O ×4 at 0.1107 0.9159 0.3683; neighbours 1 P at 1.58 Å, 1 Si at 1.61 Å
O ×4 at 0.8857 0.9172 0.1204; neighbours 1 P at 1.58 Å, 1 Si at 1.61 Å
O ×4 at 0.1151 0.7561 0.3148; neighbours 1 P at 1.52 Å, 1 Ti at 1.93 Å, 1 Rb at 3.53 Å
O ×4 at 0.4130 0.7339 0.6874; neighbours 1 P at 1.51 Å, 1 Ti at 1.92 Å, 1 Rb at 3.71 Å
O ×4 at 0.0742 0.5639 0.3147; neighbours 1 P at 1.52 Å, 1 Ti at 1.92 Å, 1 Rb at 3.47 Å
O ×4 at 0.8901 0.5751 0.1879; neighbours 1 P at 1.52 Å, 1 Ti at 1.91 Å, 1 Rb at 3.67 Å
O ×4 at 0.8083 0.6803 0.3154; neighbours 1 P at 1.51 Å, 1 Ti at 1.93 Å, 1 Rb at 3.56 Å
O ×4 at 0.1903 0.6581 0.1880; neighbours 1 P at 1.52 Å, 1 Ti at 1.91 Å, 1 Rb at 3.74 Å
O ×4 at 0.5428 0.9398 0.4119; neighbours 1 P at 1.52 Å, 1 Ti at 1.91 Å, 1 Rb at 3.16 Å
O ×4 at 0.9722 0.5548 0.5987; neighbours 1 P at 1.50 Å, 1 Ti at 2.06 Å, 1 Rb at 3.02 Å
O ×4 at 0.6368 0.7603 0.4113; neighbours 1 P at 1.52 Å, 1 Ti at 1.92 Å, 1 Rb at 3.17 Å
O ×4 at 0.3474 0.7632 0.1004; neighbours 1 P at 1.50 Å, 1 Ti at 2.04 Å, 1 Rb at 3.03 Å
O ×4 at 0.3200 0.8023 0.4115; neighbours 1 P at 1.52 Å, 1 Ti at 1.92 Å, 1 Rb at 3.17 Å
O ×4 at 0.6811 0.7931 0.0963; neighbours 1 P at 1.51 Å, 1 Ti at 1.99 Å, 1 Rb at 3.10 Å
O ×4 at 0.0260 0.7839 0.4554; neighbours 1 P at 1.50 Å, 1 Ti at 2.05 Å
O ×4 at 0.4676 0.7237 0.5429; neighbours 1 P at 1.52 Å, 1 Ti at 1.95 Å
O ×4 at 0.1607 0.5966 0.4548; neighbours 1 P at 1.49 Å, 1 Ti at 2.06 Å
O ×4 at 0.8509 0.5952 0.0432; neighbours 1 P at 1.53 Å, 1 Ti at 1.93 Å
O ×4 at 0.8161 0.6260 0.4568; neighbours 1 P at 1.51 Å, 1 Ti at 2.01 Å
O ×4 at 0.1820 0.6286 0.0433; neighbours 1 P at 1.52 Å, 1 Ti at 1.94 Å
O ×4 at 0.9991 0.9988 0.4951; neighbours 2 Si at 1.58 Å
Volume 500.3 Å³ per formula unit, formation energy -104.89 eV per formula unit

RbSmP4O12
Space group C2/c (No. 15), 72 atoms in the conventional cell
Cell: a = 7.805 Å, b = 12.597 Å, c = 10.542 Å, β = 111.05 °
Rb ×4 at 0.0000 0.8155 0.2500; neighbours 14 O at 2.84–3.73 Å
Sm ×4 at 0.0000 0.1213 0.2500; neighbours 8 O at 2.39–2.43 Å
P ×8 at 0.7835 0.5220 0.0616; neighbours 4 O at 1.47–1.60 Å
P ×8 at 0.0384 0.3321 0.4935; neighbours 4 O at 1.48–1.60 Å
O ×8 at 0.0640 0.2490 0.1047; neighbours 1 P at 1.49 Å, 1 Sm at 2.39 Å, 2 Rb at 3.30–3.68 Å
O ×8 at 0.7909 0.6976 0.3930; neighbours 1 P at 1.48 Å, 1 Sm at 2.43 Å, 1 Rb at 2.98 Å
O ×8 at 0.6470 0.4925 0.4221; neighbours 1 P at 1.48 Å, 1 Sm at 2.40 Å, 1 Rb at 2.84 Å
O ×8 at 0.9019 0.3746 0.5648; neighbours 2 P at 1.59 Å, 2 Rb at 3.01–3.73 Å
O ×8 at 0.0651 0.5698 0.9084; neighbours 2 P at 1.58–1.60 Å
O ×8 at 0.7241 0.4705 0.6792; neighbours 1 P at 1.47 Å, 1 Sm at 2.43 Å, 1 Rb at 3.44 Å
Volume 241.8 Å³ per formula unit, formation energy -50.01 eV per formula unit

RbSn2P3O12
Space group R-3 (No. 148), 108 atoms in the conventional cell
Cell: a = 8.274 Å, c = 23.931 Å
Rb ×3 at 0.0000 0.0000 0.5000; neighbours 12 O at 2.77–3.26 Å
Rb ×3 at 0.3333 0.6667 0.6667; neighbours 12 O at 2.94–3.35 Å
Sn ×6 at 0.0000 0.0000 0.6490; neighbours 6 O at 2.00–2.03 Å
Sn ×6 at 0.6667 0.3333 0.4888; neighbours 6 O at 2.02 Å
P ×18 at 0.3350 0.3788 0.4171; neighbours 4 O at 1.52 Å
O ×18 at 0.5235 0.4086 0.4368; neighbours 1 P at 1.53 Å, 1 Sn at 2.02 Å, 1 Rb at 2.94 Å
O ×18 at 0.3712 0.4879 0.3628; neighbours 1 P at 1.52 Å, 1 Sn at 2.00 Å, 1 Rb at 3.35 Å
O ×18 at 0.2034 0.1726 0.4046; neighbours 1 P at 1.53 Å, 1 Sn at 2.03 Å, 1 Rb at 2.77 Å
O ×18 at 0.2437 0.4369 0.4627; neighbours 1 P at 1.53 Å, 1 Sn at 2.02 Å, 1 Rb at 3.26 Å
Volume 236.4 Å³ per formula unit, formation energy -43.48 eV per formula unit

Rb2SrP2O7
Space group C2/c (No. 15), 48 atoms in the conventional cell
Cell: a = 10.213 Å, b = 5.836 Å, c = 13.377 Å, β = 107.02 °
Rb ×8 at 0.3506 0.2166 0.3321; neighbours 11 O at 2.83–3.50 Å
Sr ×4 at 0.7500 0.2500 0.5000; neighbours 6 O at 2.46–2.49 Å
P ×8 at 0.4738 0.2753 0.6354; neighbours 4 O at 1.51–1.63 Å
O ×4 at 0.5000 0.1561 0.7500; neighbours 2 P at 1.63 Å, 4 Rb at 3.04–3.50 Å
O ×8 at 0.3904 0.0958 0.5632; neighbours 1 P at 1.51 Å, 1 Sr at 2.48 Å, 3 Rb at 3.08–3.35 Å
O ×8 at 0.3993 0.4993 0.6367; neighbours 1 P at 1.51 Å, 1 Sr at 2.49 Å, 3 Rb at 2.97–3.25 Å
O ×8 at 0.1165 0.1917 0.1244; neighbours 1 P at 1.52 Å, 1 Sr at 2.46 Å, 3 Rb at 2.83–3.12 Å
Volume 190.6 Å³ per formula unit, formation energy -34.15 eV per formula unit

Rb2SrP4O12
Space group I-4 (No. 82), 38 atoms in the conventional cell
Cell: a = 7.539 Å, c = 10.197 Å
Rb ×4 at 0.0000 0.5000 0.0770; neighbours 10 O at 2.85–3.38 Å
Sr ×2 at 0.5000 0.5000 0.0000; neighbours 8 O at 2.53–2.67 Å
P ×8 at 0.6572 0.2147 0.2810; neighbours 4 O at 1.48–1.61 Å
O ×8 at 0.1904 0.5499 0.6837; neighbours 2 P at 1.61 Å, 1 Rb at 3.05 Å
O ×8 at 0.1856 0.8782 0.7040; neighbours 1 P at 1.48 Å, 1 Sr at 2.67 Å, 2 Rb at 2.85–3.38 Å
O ×8 at 0.2518 0.6866 0.9070; neighbours 1 P at 1.48 Å, 1 Sr at 2.53 Å, 2 Rb at 2.93–3.02 Å
Volume 289.8 Å³ per formula unit, formation energy -51.75 eV per formula unit